Relaxed crystal structure (computed, ±0.7 kcal/mol per atom)

### Ca2BiSbO6
Space group P2_1/m (No. 11), 20 atoms in the conventional cell
Cell: a = 5.689 Å, b = 8.054 Å, c = 5.906 Å, β = 90.53 °
Ca ×2 at 0.9908 0.2500 0.5579; neighbours 8 O at 2.33–2.86 Å
Ca ×2 at 0.5092 0.2500 0.0554; neighbours 8 O at 2.24–2.82 Å
Bi ×2 at 0.0000 0.5000 0.0000; neighbours 6 O at 2.21–2.37 Å
Sb ×2 at 0.5000 0.5000 0.5000; neighbours 6 O at 1.96–2.13 Å
O ×4 at 0.2134 0.5593 0.6659; neighbours 1 Sb at 1.97 Å, 3 Ca at 2.33–2.86 Å, 1 Bi at 2.37 Å
O ×4 at 0.3398 0.9426 0.2147; neighbours 1 Sb at 1.96 Å, 1 Bi at 2.35 Å, 3 Ca at 2.39–2.82 Å
O ×2 at 0.6126 0.7500 0.5517; neighbours 2 Sb at 2.13 Å, 2 Ca at 2.35–2.43 Å
O ×2 at 0.1384 0.2500 0.9267; neighbours 2 Bi at 2.21 Å, 2 Ca at 2.24–2.33 Å
Volume 135.3 Å³ per formula unit, formation energy -511 kcal/mol